Relaxed crystal structures (calculated, ±0.03 eV per atom)

Ba4Cu6NiY2O15
Space group Amm2 (No. 38), 56 atoms in the conventional cell
Cell: a = 3.850 Å, b = 3.836 Å, c = 50.006 Å
Ba ×2; neighbours 10 O at 2.73–2.97 Å
Ba ×2; neighbours 10 O at 2.72–2.93 Å
Ba ×2; neighbours 10 O at 2.73–2.97 Å
Ba ×2; neighbours 10 O at 2.73–2.99 Å
Y ×2; neighbours 8 O at 2.36–2.41 Å
Y ×2; neighbours 8 O at 2.35–2.42 Å
Cu ×2; neighbours 4 O at 1.87–1.92 Å
Cu ×2; neighbours 4 O at 1.84–1.92 Å
Cu ×2; neighbours 5 O at 1.93–2.27 Å
Cu ×2; neighbours 5 O at 1.94–2.26 Å
Cu ×2; neighbours 4 O at 1.83–1.92 Å
Cu ×2; neighbours 5 O at 1.93–2.29 Å
Ni ×2; neighbours 5 O at 1.95–1.99 Å
O ×2; neighbours 2 Cu at 1.94 Å, 2 Y at 2.41 Å, 2 Ba at 2.91 Å
O ×2; neighbours 2 Ni at 1.95 Å, 2 Y at 2.42 Å, 2 Ba at 2.90 Å
O ×2; neighbours 3 Cu at 1.89–1.92 Å, 2 Ba at 2.97 Å
O ×2; neighbours 3 Cu at 1.88–1.92 Å, 2 Ba at 2.90 Å
O ×2; neighbours 2 Cu at 1.83–2.29 Å, 4 Ba at 2.73 Å
O ×2; neighbours 1 Cu at 1.87 Å, 1 Ni at 1.99 Å, 4 Ba at 2.72 Å
O ×2; neighbours 2 Cu at 1.84–2.27 Å, 4 Ba at 2.73 Å
O ×2; neighbours 2 Cu at 1.85–2.26 Å, 4 Ba at 2.73 Å
O ×2; neighbours 2 Cu at 1.93 Å, 2 Y at 2.39 Å, 2 Ba at 2.94 Å
O ×2; neighbours 2 Ni at 1.95 Å, 2 Y at 2.40 Å, 2 Ba at 2.93 Å
O ×2; neighbours 2 Cu at 1.93 Å, 2 Y at 2.39 Å, 2 Ba at 2.95 Å
O ×2; neighbours 2 Cu at 1.94 Å, 2 Y at 2.37 Å, 2 Ba at 2.97 Å
O ×2; neighbours 2 Cu at 1.95 Å, 2 Y at 2.36 Å, 2 Ba at 2.97 Å
O ×2; neighbours 2 Cu at 1.95 Å, 2 Y at 2.35 Å, 2 Ba at 2.99 Å
O ×2; neighbours 2 Cu at 1.92 Å, 4 Ba at 2.85–2.87 Å
Volume 369.3 Å³ per formula unit, formation energy -57.27 eV per formula unit

Eu2MnGe4O12
Space group Cmme (No. 67), 76 atoms in the conventional cell
Cell: a = 14.040 Å, b = 14.200 Å, c = 4.999 Å
Eu ×4; neighbours 6 O at 2.24–2.47 Å
Eu ×4; neighbours 8 O at 2.39 Å
Mn ×4; neighbours 6 O at 2.13–2.51 Å
Ge ×16; neighbours 4 O at 1.71–1.81 Å
O ×16; neighbours 1 Ge at 1.71 Å, 1 Mn at 2.13 Å, 1 Eu at 2.39 Å
O ×16; neighbours 1 Ge at 1.73 Å, 2 Eu at 2.24–2.39 Å
O ×8; neighbours 2 Ge at 1.78 Å, 1 Mn at 2.51 Å
O ×8; neighbours 2 Ge at 1.81 Å, 1 Eu at 2.47 Å
Volume 249.2 Å³ per formula unit, formation energy -46.65 eV per formula unit

Tl3Mo4P4O22
Space group P2_1 (No. 4), 66 atoms in the conventional cell
Cell: a = 9.580 Å, b = 9.931 Å, c = 9.966 Å, β = 101.26 °
Tl ×2; neighbours 5 O at 2.19–3.11 Å
Tl ×2; neighbours 5 O at 2.30–3.09 Å
Tl ×2; neighbours 7 O at 1.91–3.08 Å
Mo ×2; neighbours 6 O at 1.98–2.06 Å, 1 Mo at 2.40 Å
Mo ×2; neighbours 6 O at 1.98–2.03 Å, 1 Mo at 2.40 Å
Mo ×2; neighbours 6 O at 1.66–2.18 Å
Mo ×2; neighbours 6 O at 1.66–2.17 Å
P ×2; neighbours 4 O at 1.53 Å
P ×2; neighbours 4 O at 1.52–1.54 Å
P ×2; neighbours 4 O at 1.50–1.57 Å
P ×2; neighbours 4 O at 1.50–1.57 Å
O ×2; neighbours 2 Tl at 1.98–2.19 Å
O ×2; neighbours 2 Tl at 1.91–2.30 Å
O ×2; neighbours 1 P at 1.57 Å, 1 Mo at 2.01 Å, 1 Tl at 2.76 Å
O ×2; neighbours 1 P at 1.56 Å, 1 Mo at 2.00 Å, 2 Tl at 2.97–3.08 Å
O ×2; neighbours 1 P at 1.57 Å, 1 Mo at 2.00 Å, 1 Tl at 2.65 Å
O ×2; neighbours 1 P at 1.56 Å, 1 Mo at 1.98 Å, 1 Tl at 2.88 Å
O ×2; neighbours 1 P at 1.53 Å, 1 Mo at 2.02 Å
O ×2; neighbours 1 P at 1.54 Å, 1 Mo at 2.02 Å, 1 Tl at 2.87 Å
O ×2; neighbours 3 Mo at 1.99–2.05 Å
O ×2; neighbours 3 Mo at 1.98–2.08 Å
O ×2; neighbours 1 Mo at 1.66 Å
O ×2; neighbours 1 Mo at 1.66 Å
O ×2; neighbours 1 P at 1.53 Å, 1 Mo at 2.05 Å, 1 Tl at 2.72 Å
O ×2; neighbours 1 P at 1.52 Å, 1 Mo at 2.03 Å, 1 Tl at 2.94 Å
O ×2; neighbours 1 P at 1.53 Å, 1 Mo at 2.01 Å, 1 Tl at 2.85 Å
O ×2; neighbours 1 P at 1.54 Å, 1 Mo at 2.05 Å, 1 Tl at 2.93 Å
O ×2; neighbours 1 P at 1.51 Å, 1 Mo at 2.01 Å
O ×2; neighbours 1 P at 1.50 Å, 1 Mo at 2.00 Å
O ×2; neighbours 1 P at 1.54 Å, 1 Mo at 2.06 Å, 1 Tl at 2.77 Å
O ×2; neighbours 1 P at 1.52 Å, 1 Mo at 2.03 Å
O ×2; neighbours 1 P at 1.50 Å, 1 Mo at 2.18 Å, 1 Tl at 3.11 Å
O ×2; neighbours 1 P at 1.51 Å, 1 Mo at 2.17 Å, 1 Tl at 3.09 Å
Volume 464.9 Å³ per formula unit, formation energy -63.44 eV per formula unit

Tl5Re6S8Cl7
Space group R3c (No. 161), 156 atoms in the conventional cell
Cell: a = 9.264 Å, c = 50.600 Å
Tl ×18; neighbours 5 Cl at 2.88–3.51 Å, 4 S at 3.26–3.48 Å
Tl ×6; neighbours 3 Cl at 3.04 Å, 3 S at 3.28 Å
Tl ×6; neighbours 3 Cl at 3.09 Å, 3 S at 3.26 Å
Re ×18; neighbours 4 S at 2.40 Å, 1 Cl at 2.43 Å, 4 Re at 2.59 Å
Re ×18; neighbours 4 S at 2.40 Å, 1 Cl at 2.42 Å, 4 Re at 2.59 Å
S ×6; neighbours 3 Re at 2.41 Å, 3 Tl at 3.48 Å
S ×6; neighbours 3 Re at 2.41 Å, 3 Tl at 3.46 Å
S ×18; neighbours 3 Re at 2.40 Å, 2 Tl at 3.26 Å
S ×18; neighbours 3 Re at 2.40 Å, 2 Tl at 3.28 Å
Cl ×18; neighbours 1 Re at 2.43 Å, 3 Tl at 3.04–3.44 Å
Cl ×18; neighbours 1 Re at 2.42 Å, 3 Tl at 3.09–3.51 Å
Cl ×6; neighbours 3 Tl at 2.88 Å
Volume 626.8 Å³ per formula unit, formation energy -21.50 eV per formula unit

BeSm3CrS7
Space group P6_3 (No. 173), 24 atoms in the conventional cell
Cell: a = 9.689 Å, c = 5.947 Å
Sm ×6; neighbours 8 S at 2.70–3.64 Å
Be ×2; neighbours 4 S at 2.08–2.11 Å
Cr ×2; neighbours 6 S at 2.40–2.44 Å
S ×6; neighbours 2 Cr at 2.40–2.44 Å, 4 Sm at 2.88–3.64 Å
S ×6; neighbours 1 Be at 2.11 Å, 3 Sm at 2.70–2.89 Å
S ×2; neighbours 1 Be at 2.08 Å, 3 Sm at 2.74 Å
Volume 241.7 Å³ per formula unit, formation energy -22.44 eV per formula unit

AgYW2O8
Space group C2/m (No. 12), 48 atoms in the conventional cell
Cell: a = 9.850 Å, b = 10.657 Å, c = 7.190 Å, β = 127.02 °
Y ×4; neighbours 8 O at 2.28–2.47 Å
Ag ×4; neighbours 6 O at 2.33–2.74 Å
W ×4; neighbours 6 O at 1.77–2.13 Å
W ×4; neighbours 6 O at 1.77–2.20 Å
O ×8; neighbours 2 W at 1.90–2.13 Å, 1 Y at 2.28 Å
O ×8; neighbours 1 W at 1.77 Å, 1 Y at 2.32 Å, 1 Ag at 2.74 Å
O ×8; neighbours 1 W at 1.77 Å, 1 Y at 2.35 Å, 1 Ag at 2.68 Å
O ×4; neighbours 3 W at 2.00–2.20 Å, 1 Ag at 2.38 Å
O ×4; neighbours 1 W at 1.85 Å, 1 Ag at 2.33 Å, 2 Y at 2.47 Å
Volume 150.7 Å³ per formula unit, formation energy -29.36 eV per formula unit